Crystal structure (computed, machine-learned potential, ±0.05 eV per atom)

### MgGa
Space group P-6m2 (No. 187), 6 atoms in the conventional cell
Cell: a = 3.145 Å, c = 14.123 Å
Mg ×2 at 0.6667 0.3333 0.6836; neighbours 3 Ga at 2.94 Å, 9 Mg at 3.15–3.17 Å
Mg ×1 at 0.0000 0.0000 0.5000; neighbours 12 Mg at 3.15–3.17 Å
Ga ×1 at 0.6667 0.3333 0.0000; neighbours 6 Ga at 2.82 Å
Ga ×2 at 0.0000 0.0000 0.8469; neighbours 3 Ga at 2.82 Å, 3 Mg at 2.94 Å
Volume 40.3 Å³ per formula unit, formation energy 0.01 eV per formula unit

* * *

Crystal structures (±0.7 kcal/mol per atom)

### BPNBr2Cl3
Space group Cmce (No. 64), 64 atoms in the conventional cell
Cell: a = 13.259 Å, b = 11.809 Å, c = 10.051 Å
B ×8 at 0.4177 0.0000 0.5000
P ×8 at 0.5000 0.4990 0.7389
Br ×16 at 0.8311 0.1375 0.9719
N ×8 at 0.5000 0.9844 0.6070
Cl ×16 at 0.6202 0.0715 0.1616
Cl ×8 at 0.5000 0.8446 0.1683
Volume 196.7 Å³ per formula unit, formation energy -139 kcal/mol

### LiTi2O4
Space group Pmna (No. 53), 28 atoms in the conventional cell
Cell: a = 3.827 Å, b = 8.127 Å, c = 8.819 Å
Li ×4 at 0.5000 0.6243 0.6497
Ti ×4 at 0.5000 0.3517 0.8861
Ti ×4 at 0.0000 0.8882 0.6139
O ×4 at 0.0000 0.3812 0.8503
O ×4 at 0.0000 0.8658 0.8517
O ×4 at 0.0000 0.1257 0.6135
O ×4 at 0.0000 0.6221 0.6040
Volume 68.6 Å³ per formula unit, formation energy -494 kcal/mol

### Li3MnP2O8
Space group P2_1/c (No. 14), 56 atoms in the conventional cell
Cell: a = 4.753 Å, b = 17.900 Å, c = 7.676 Å, β = 124.82 °
Li ×4 at 0.6933 0.1163 0.4791
Li ×4 at 0.9869 0.0618 0.2760
Li ×4 at 0.3237 0.1946 0.6367
Mn ×4 at 0.1506 0.1278 0.9592
P ×4 at 0.8303 0.2847 0.6629
P ×4 at 0.5241 0.5368 0.7386
O ×4 at 0.2106 0.7007 0.8185
O ×4 at 0.8784 0.7986 0.8693
O ×4 at 0.5882 0.9312 0.4392
O ×4 at 0.8134 0.4318 0.4579
O ×4 at 0.4806 0.9513 0.7689
O ×4 at 0.5150 0.6882 0.5378
O ×4 at 0.8347 0.9397 0.2299
O ×4 at 0.9124 0.3283 0.8546
Volume 134.0 Å³ per formula unit, formation energy -819 kcal/mol